# Crystal structures (calculated, from a machine-learned potential, ±6 kJ/mol per atom)

### NpAu2Cd
Space group Fm-3m (No. 225), 16 atoms in the conventional cell
Cell: a = 6.956 Å
Np ×4 at 0.5000 0.5000 0.0000
Cd ×4 at 0.0000 0.5000 0.0000
Au ×8 at 0.2500 0.7500 0.2500
Volume 84.2 Å³ per formula unit, formation energy -137 kJ/mol

---

### LiLa2Tl
Space group Pmmm (No. 47), 4 atoms in the conventional cell
Cell: a = 3.690 Å, b = 4.507 Å, c = 7.179 Å
Li ×1 at 0.5000 0.0000 0.5000
La ×2 at 0.0000 0.5000 0.2364
Tl ×1 at 0.5000 0.0000 0.0000
Volume 119.4 Å³ per formula unit, formation energy -93 kJ/mol

---

### Ba2CeTaO6
Space group C2/m (No. 12), 20 atoms in the conventional cell
Cell: a = 10.447 Å, b = 6.038 Å, c = 6.111 Å, β = 125.26 °
Ba ×4 at 0.7517 0.0000 0.2569
Ce ×2 at 0.0000 0.0000 0.0000
Ta ×2 at 0.0000 0.5000 0.5000
O ×4 at 0.2285 0.5000 0.7957
O ×8 at 0.5366 0.7675 0.3095
Volume 157.4 Å³ per formula unit, formation energy -3322 kJ/mol

---

### Cs2HgScI6
Space group Fm-3m (No. 225), 40 atoms in the conventional cell
Cell: a = 11.903 Å
Cs ×8 at 0.2500 0.7500 0.7500
Sc ×4 at 0.0000 0.5000 0.0000
Hg ×4 at 0.0000 0.0000 0.0000
I ×24 at 0.2402 0.0000 0.5000
Volume 421.6 Å³ per formula unit, formation energy -1221 kJ/mol